# Relaxed crystal structures (calculated, from a machine-learned potential, ±5 kJ/mol per atom)

Cs2W3O12
Space group P1 (No. 1), 17 atoms in the conventional cell
Cell: a = 7.043 Å, b = 7.351 Å, c = 7.436 Å, α = 66.08 °, β = 65.48 °, γ = 61.78 °
Cs ×1 at 0.6075 0.6163 0.6713
Cs ×1 at 0.4007 0.3879 0.3448
W ×1 at 0.4999 0.9640 0.0389
W ×1 at 0.0283 0.5020 0.9870
W ×1 at 0.0091 0.0351 0.9326
O ×1 at 0.0819 0.7214 0.0023
O ×1 at 0.5187 0.0860 0.7384
O ×1 at 0.7406 0.0848 0.9015
O ×1 at 0.0875 0.5648 0.7213
O ×1 at 0.1732 0.0758 0.6846
O ×1 at 0.6970 0.6964 0.0154
O ×1 at 0.9128 0.2837 0.9946
O ×1 at 0.5079 0.9437 0.2809
O ×1 at 0.2489 0.9218 0.0730
O ×1 at 0.8551 0.4407 0.2892
O ×1 at 0.8545 0.8905 0.2794
O ×1 at 0.2764 0.2851 0.0448
Volume 298.0 Å³ per formula unit, formation energy -2766 kJ/mol

ZnIn3
Space group I4/mmm (No. 139), 8 atoms in the conventional cell
Cell: a = 4.523 Å, c = 8.979 Å
Zn ×2 at 0.5000 0.5000 0.5000
In ×4 at 0.5000 0.0000 0.7500
In ×2 at 0.0000 0.0000 0.5000
Volume 91.9 Å³ per formula unit, formation energy 25 kJ/mol

---

# Relaxed crystal structure (±1.2 kcal/mol per atom)

### Na3La
Space group Fm-3m (No. 225), 16 atoms in the conventional cell
Cell: a = 8.319 Å
Na ×8 at 0.2500 0.7500 0.7500
Na ×4 at 0.0000 0.0000 0.5000
La ×4 at 0.0000 0.5000 0.5000
Volume 143.9 Å³ per formula unit, formation energy 28 kcal/mol